NaCoHP2O7 polymorphs (calculated, ±7 meV/atom)

A) P1, 127.2 Å³ per formula unit, energy above the lowest 1 meV/atom
   Na: 7 O at 2.27–3.02 Å
   Co: 6 O at 2.03–2.20 Å
   P: 4 O at 1.49–1.63 Å
   H: 1 O at 1.03 Å
   O: 1 to 2 P at 1.49–1.63 Å, 0 to 2 Na at 2.27–3.02 Å, 0 to 2 Co at 2.03–2.20 Å, 0 to 1 H at 1.03 Å

B) P-1, 127.4 Å³ per formula unit, energy above the lowest 0 meV/atom
   Na: 7 O at 2.34–2.95 Å
   Co: 6 O at 2.04–2.20 Å
   P: 4 O at 1.49–1.60 Å
   H: 1 O at 1.03 Å
   O: 1 to 2 P at 1.49–1.60 Å, 0 to 2 Co at 2.04–2.20 Å, 0 to 2 Na at 2.34–2.95 Å, 0 to 1 H at 1.03 Å


NaCoPO4 polymorphs (±5 kJ/mol)

A) P2_1/c, 95.7 Å³ per formula unit, energy above the lowest 8.6 kJ/mol; a = 5.209 Å, b = 9.968 Å, c = 9.011 Å, β = 125.1 °
   Na: 6 O at 2.28–3.02 Å
   Co: 4 O at 1.94–2.00 Å
   P: 4 O at 1.53–1.55 Å
   O: 1 P at 1.53–1.55 Å, 1 Co at 1.94–2.00 Å, 1 to 3 Na at 2.28–3.02 Å

B) Pnma, 74.3 Å³ per formula unit, energy above the lowest 0.0 kJ/mol; a = 8.847 Å, b = 6.736 Å, c = 4.989 Å
   Na: 10 O at 2.26–2.96 Å
   Co: 6 O at 1.98–2.32 Å
   P: 4 O at 1.53–1.56 Å
   O: 1 P at 1.53–1.56 Å, 1 to 2 Co at 1.98–2.32 Å, 2 to 3 Na at 2.26–2.96 Å

C) P2_1/c, 78.1 Å³ per formula unit, energy above the lowest 2.3 kJ/mol; a = 5.759 Å, b = 10.988 Å, c = 9.884 Å, β = 92.7 °
   Na: 6 to 8 O at 2.34–2.97 Å
   Co: 5 O at 1.97–2.10 Å
   P: 4 O at 1.51–1.55 Å
   O: 1 P at 1.51–1.55 Å, 1 to 2 Co at 1.97–2.10 Å, 0 to 3 Na at 2.34–2.97 Å